Crystal structures (calculated, from a machine-learned potential, ±0.04 eV per atom)

### PbU2S5
Space group Pnma (No. 62), 32 atoms in the conventional cell
Cell: a = 12.178 Å, b = 7.829 Å, c = 7.332 Å
U ×8 at 0.6777 0.0005 0.5168; neighbours 8 S at 2.68–2.94 Å
Pb ×4 at 0.5080 0.2500 0.0566; neighbours 7 S at 2.72–3.11 Å
S ×8 at 0.3800 0.4672 0.8342; neighbours 2 U at 2.68–2.71 Å, 2 Pb at 2.72–2.83 Å
S ×4 at 0.6882 0.2500 0.8164; neighbours 1 Pb at 2.81 Å, 4 U at 2.94 Å
S ×4 at 0.5002 0.2500 0.4804; neighbours 4 U at 2.92 Å, 1 Pb at 3.11 Å
S ×4 at 0.2865 0.2500 0.2004; neighbours 4 U at 2.85–2.89 Å, 1 Pb at 2.90 Å
Volume 174.8 Å³ per formula unit, formation energy -10.81 eV per formula unit

### Na2CuFeF7
Space group C2/c (No. 15), 88 atoms in the conventional cell
Cell: a = 12.318 Å, b = 7.327 Å, c = 12.837 Å, β = 109.59 °
Na ×4 at 0.5000 0.0000 0.5000; neighbours 8 F at 2.13–2.81 Å
Na ×4 at 0.0000 0.2768 0.7500; neighbours 8 F at 2.40–2.82 Å
Na ×8 at 0.2494 0.9616 0.2542; neighbours 8 F at 2.28–2.91 Å
Fe ×4 at 0.2500 0.7500 0.5000; neighbours 6 F at 1.90–1.95 Å
Fe ×4 at 0.5000 0.7548 0.2500; neighbours 6 F at 1.92–1.93 Å
Cu ×4 at 0.7500 0.7500 0.5000; neighbours 6 F at 1.91–2.15 Å
Cu ×4 at 0.5000 0.5000 0.0000; neighbours 6 F at 1.90–2.20 Å
F ×8 at 0.8415 0.7359 0.6526; neighbours 1 Cu at 1.91 Å, 1 Fe at 1.93 Å, 2 Na at 2.46–2.91 Å
F ×8 at 0.9540 0.5514 0.8275; neighbours 1 Fe at 1.92 Å, 3 Na at 2.13–2.40 Å
F ×8 at 0.1238 0.1704 0.5438; neighbours 2 Cu at 1.90 Å, 2 Na at 2.80 Å
F ×8 at 0.5889 0.6876 0.9632; neighbours 1 Cu at 1.91 Å, 1 Fe at 1.93 Å, 2 Na at 2.65–2.67 Å
F ×8 at 0.2917 0.8042 0.6574; neighbours 1 Fe at 1.95 Å, 3 Na at 2.28–2.45 Å
F ×8 at 0.0534 0.9363 0.6775; neighbours 1 Fe at 1.92 Å, 1 Cu at 2.20 Å, 2 Na at 2.40–2.82 Å
F ×8 at 0.2964 0.9815 0.4623; neighbours 1 Fe at 1.90 Å, 1 Cu at 2.15 Å, 2 Na at 2.39–2.54 Å
Volume 136.4 Å³ per formula unit, formation energy -28.32 eV per formula unit